KSe2O6 polymorphs (calculated, ±7 meV/atom)

a) P2_1/c, 142.8 Å³ per formula unit, relative energy 118 meV/atom
   K: 8 O at 2.68–3.05 Å
   Se: 3 to 4 O at 1.61–1.82 Å
   O: 1 to 2 Se at 1.61–1.82 Å, 0 to 2 K at 2.68–3.05 Å

b) P-1, 140.4 Å³ per formula unit, relative energy 0 meV/atom
   K: 7 to 8 O at 2.63–3.49 Å
   Se: 3 to 4 O at 1.59–1.93 Å
   O: 1 to 2 Se at 1.59–1.93 Å, 0 to 2 K at 2.63–3.49 Å


KSi polymorphs (±1.3 kJ/mol)

A) P-43n, 60.9 Å³ per formula unit, energy above the lowest 0.0 kJ/mol; a = 12.492 Å
   K (0.565, 0.836, 0.642): 6 Si at 3.30–3.56 Å, 9 K at 3.60–4.57 Å
   K (0.333, 0.333, 0.333): 6 Si at 3.42–3.57 Å, 9 K at 3.60–4.57 Å
   Si (0.063, 0.426, 0.318): 3 Si at 2.41–2.43 Å, 6 K at 3.30–3.57 Å
   Si (0.568, 0.568, 0.568): 3 Si at 2.42 Å, 6 K at 3.42–3.47 Å

B) I4_1/acd, 58.6 Å³ per formula unit, energy above the lowest 3.0 kJ/mol; a = 10.488 Å, c = 17.045 Å; origin choice 2
   K (0.250, 0.894, 0.000): 8 Si at 3.46–3.58 Å, 8 K at 3.53–4.54 Å
   K (0.121, 0.371, 0.625): 6 Si at 3.44–3.61 Å, 9 K at 3.53–5.05 Å
   Si (0.401, 0.812, 0.825): 3 Si at 2.42–2.44 Å, 7 K at 3.44–3.61 Å

C) P4/mmm, 47.3 Å³ per formula unit, energy above the lowest 127.7 kJ/mol; a = 2.963 Å, c = 5.385 Å
   K (0.000, 0.000, 0.000): 8 K at 2.96–4.19 Å, 8 Si at 3.41 Å
   Si (0.500, 0.500, 0.500): 8 K at 3.41 Å


KSmSnWO6 polymorphs (±7 meV/atom)

1) P4_2/mmc, 145.2 Å³ per formula unit, relative energy 137 meV/atom; a = 5.907 Å, c = 8.326 Å
   K (0.000, 0.000, 0.250): 12 O at 2.96–3.00 Å
   Sm (0.000, 0.500, 0.000): 6 O at 2.26 Å
   Sn (0.500, 0.500, 0.750): 8 O at 2.91 Å
   W (0.000, 0.500, 0.500): 6 O at 1.91 Å
   O (0.000, 0.500, 0.729): 1 W at 1.91 Å, 1 Sm at 2.26 Å, 2 K at 2.96 Å
   O (0.237, 0.722, 0.500): 1 W at 1.92 Å, 1 Sm at 2.26 Å, 2 Sn at 2.91 Å, 2 K at 3.00 Å

2) R3m, 150.9 Å³ per formula unit, relative energy 0 meV/atom; a = 6.088 Å, c = 14.106 Å
   K (0.333, 0.667, 0.423): 12 O at 2.82–3.08 Å
   Sm (0.333, 0.667, 0.675): 6 O at 2.22–2.42 Å
   Sn (0.333, 0.667, 0.963): 3 O at 2.14 Å
   W (0.333, 0.667, 0.176): 6 O at 1.81–2.08 Å
   O (0.030, 0.515, 0.237): 1 W at 1.81 Å, 1 Sm at 2.42 Å, 2 K at 2.82–3.08 Å
   O (0.615, 0.807, 0.073): 1 W at 2.08 Å, 1 Sn at 2.14 Å, 1 Sm at 2.22 Å, 2 K at 3.07 Å


KSn2F5 polymorphs (±5 kJ/mol)

a) P1, 143.4 Å³ per formula unit, relative energy 32.7 kJ/mol
   K: 6 to 10 F at 2.51–3.39 Å
   Sn: 3 to 5 F at 1.93–2.82 Å
   F: 1 to 3 Sn at 1.93–2.82 Å, 0 to 3 K at 2.51–3.39 Å
b) P1, 148.0 Å³ per formula unit, relative energy 73.7 kJ/mol
   K: 8 F at 2.59–3.23 Å
   Sn: 3 to 4 F at 1.99–2.20 Å
   F: 1 to 2 Sn at 1.99–2.20 Å, 1 to 3 K at 2.59–3.23 Å
c) P1, 143.9 Å³ per formula unit, relative energy 34.2 kJ/mol
   K: 7 to 10 F at 2.53–3.42 Å
   Sn: 4 to 5 F at 1.94–2.56 Å
   F: 1 to 3 Sn at 1.94–2.56 Å, 0 to 3 K at 2.53–3.42 Å
d) P1, 146.8 Å³ per formula unit, relative energy 0.0 kJ/mol
   K: 7 to 10 F at 2.60–3.41 Å
   Sn: 4 to 5 F at 2.00–2.75 Å
   F: 1 to 3 Sn at 2.00–2.75 Å, 0 to 3 K at 2.60–3.41 Å


KSnN polymorphs (±7 meV/atom)

A) Cm, 78.8 Å³ per formula unit, energy above the lowest 244 meV/atom
   K: 2 N at 2.68–2.74 Å
   Sn: 2 N at 2.07 Å
   N: 2 Sn at 2.07 Å, 2 K at 2.68–2.74 Å
B) P6_3mc, 60.0 Å³ per formula unit, energy above the lowest 0 meV/atom
   K: 3 N at 2.74 Å
   Sn: 3 N at 2.22 Å
   N: 3 Sn at 2.22 Å, 3 K at 2.74 Å


KSnS2 polymorphs

1) R3m, 98.3 Å³ per formula unit, relative energy 7 meV/atom
   K: 6 S at 3.15 Å
   Sn: 6 S at 2.71 Å
   S: 3 Sn at 2.71 Å, 3 K at 3.16 Å
   S: 3 Sn at 2.71 Å, 3 K at 3.15 Å
2) R-3m, 98.8 Å³ per formula unit, relative energy 0 meV/atom
   K: 6 S at 3.15 Å
   Sn: 6 S at 2.72 Å
   S: 3 Sn at 2.72 Å, 3 K at 3.15 Å